Crystal structures (computed, ±0.03 eV/atom)

### Ca2Be2P2O9F
Space group Pc (No. 7), 32 atoms in the conventional cell
Cell: a = 4.768 Å, b = 7.664 Å, c = 9.690 Å, β = 90.54 °
Ca ×2 at 0.0046 0.6393 0.1690
Ca ×2 at 0.9996 0.1322 0.3311
Be ×2 at 0.4505 0.3354 0.1613
Be ×2 at 0.5424 0.8358 0.3381
P ×2 at 0.5248 0.4795 0.4179
P ×2 at 0.4743 0.9794 0.0815
O ×2 at 0.3471 0.4676 0.0424
O ×2 at 0.6507 0.9661 0.4568
O ×2 at 0.6619 0.6429 0.3544
O ×2 at 0.3335 0.1409 0.1453
O ×2 at 0.3216 0.4057 0.3066
O ×2 at 0.6786 0.9053 0.1926
O ×2 at 0.7533 0.3512 0.4569
O ×2 at 0.2499 0.8503 0.0395
O ×2 at 0.7900 0.3448 0.1804
F ×2 at 0.2169 0.8421 0.3261
Volume 177.0 Å³ per formula unit, formation energy -3.048 eV/atom

### LiSn3SbP6O24
Space group R3 (No. 146), 105 atoms in the conventional cell
Cell: a = 8.362 Å, c = 22.302 Å
Li ×3 at 0.6667 0.3333 0.3484
Sn ×3 at 0.6667 0.3333 0.4788
Sn ×3 at 0.0000 0.0000 0.3531
Sn ×3 at 0.0000 0.0000 0.6458
Sb ×3 at 0.3333 0.6667 0.5219
P ×9 at 0.6174 0.6624 0.4148
P ×9 at 0.6596 0.0418 0.5838
O ×9 at 0.5237 0.4172 0.6341
O ×9 at 0.6908 0.5276 0.4191
O ×9 at 0.7729 0.8576 0.4038
O ×9 at 0.5295 0.6673 0.4755
O ×9 at 0.6627 0.1287 0.5240
O ×9 at 0.5240 0.8301 0.5785
O ×9 at 0.8524 0.0770 0.5959
O ×9 at 0.1114 0.5266 0.3656
Volume 450.1 Å³ per formula unit, formation energy -2.309 eV/atom
Same arrangement of atoms: LiTi3NbP6O24, LiCo3NbP6O24, LiSn3NbP6O24, LiTi3SbP6O24

### Na2Ca3Si6O16
Space group P-1 (No. 2), 54 atoms in the conventional cell
Cell: a = 7.208 Å, b = 10.129 Å, c = 10.604 Å, α = 78.11 °, β = 70.31 °, γ = 81.15 °
Na ×2 at 0.1721 0.4198 0.1771
Na ×2 at 0.9158 0.8668 0.4798
Ca ×2 at 0.8443 0.8772 0.1215
Ca ×2 at 0.3509 0.8664 0.1126
Ca ×2 at 0.4182 0.8471 0.4858
Si ×2 at 0.2524 0.5993 0.3583
Si ×2 at 0.1895 0.4008 0.6260
Si ×2 at 0.3545 0.4154 0.8516
Si ×2 at 0.4515 0.1283 0.2315
Si ×2 at 0.7768 0.3148 0.0742
Si ×2 at 0.9785 0.8646 0.7702
O ×2 at 0.2998 0.4954 0.4846
O ×2 at 0.5647 0.2669 0.1765
O ×2 at 0.7450 0.7572 0.3683
O ×2 at 0.0668 0.0258 0.1295
O ×2 at 0.2572 0.7557 0.3596
O ×2 at 0.1097 0.9108 0.6176
O ×2 at 0.2249 0.1848 0.2357
O ×2 at 0.5848 0.4490 0.7775
O ×2 at 0.2584 0.5197 0.9604
O ×2 at 0.0694 0.7190 0.8388
O ×2 at 0.6533 0.7385 0.0815
O ×2 at 0.4507 0.9762 0.8738
O ×2 at 0.0467 0.5597 0.3497
O ×2 at 0.8545 0.2503 0.9400
O ×2 at 0.5561 0.9330 0.6160
O ×2 at 0.7691 0.5407 0.2557
Volume 355.2 Å³ per formula unit, formation energy -3.206 eV/atom

### Li9Mn7O16
Space group C2/m (No. 12), 64 atoms in the conventional cell
Cell: a = 10.446 Å, b = 5.621 Å, c = 9.556 Å, β = 96.47 °
Li ×8 at 0.8727 0.2559 0.2504
Li ×4 at 0.6317 0.5000 0.2584
Li ×4 at 0.6224 0.0000 0.2619
Li ×2 at 0.5000 0.0000 0.5000
Mn ×2 at 0.5000 0.5000 0.5000
Mn ×4 at 0.7500 0.2500 0.5000
Mn ×4 at 0.7504 0.0000 0.0011
Mn ×4 at 0.5000 0.2504 0.0000
O ×8 at 0.5810 0.7391 0.3961
O ×8 at 0.8036 0.2492 0.8833
O ×4 at 0.8064 0.5000 0.3858
O ×4 at 0.5533 0.5000 0.8816
O ×4 at 0.8017 0.0000 0.3820
O ×4 at 0.5525 0.0000 0.8808
Volume 278.8 Å³ per formula unit, formation energy -2.181 eV/atom

Crystal structures (±1.2 kcal/mol per atom)

### LiMg14Zr
Space group Amm2 (No. 38), 32 atoms in the conventional cell
Cell: a = 10.115 Å, b = 6.429 Å, c = 11.026 Å
Li ×2 at 0.0000 0.0000 0.8375; neighbours 10 Mg at 3.06–3.30 Å, 2 Zr at 3.21 Å
Mg ×2 at 0.5000 0.5000 0.8349; neighbours 12 Mg at 3.13–3.21 Å
Mg ×2 at 0.5000 0.0000 0.8336; neighbours 12 Mg at 3.17–3.21 Å
Mg ×4 at 0.0000 0.2584 0.5791; neighbours 8 Mg at 3.08–3.32 Å, 2 Li at 3.08–3.30 Å, 2 Zr at 3.18–3.20 Å
Mg ×4 at 0.5000 0.2484 0.5843; neighbours 12 Mg at 3.16–3.23 Å
Mg ×8 at 0.2453 0.2477 0.4142; neighbours 10 Mg at 3.08–3.25 Å, 1 Zr at 3.08 Å, 1 Li at 3.08 Å
Mg ×4 at 0.2478 0.5000 0.6697; neighbours 1 Zr at 3.09 Å, 11 Mg at 3.11–3.25 Å
Mg ×4 at 0.2394 0.0000 0.6682; neighbours 1 Li at 3.06 Å, 11 Mg at 3.10–3.22 Å
Zr ×2 at 0.0000 0.5000 0.8329; neighbours 10 Mg at 3.08–3.20 Å, 2 Li at 3.21 Å
Volume 358.5 Å³ per formula unit, formation energy 11 kcal/mol

---

### Ba3Pr
Space group P6_3/mmc (No. 194), 8 atoms in the conventional cell
Cell: a = 8.425 Å, c = 6.782 Å
Ba ×6 at 0.3431 0.1716 0.7500; neighbours 8 Ba at 4.09–4.34 Å, 4 Pr at 4.13–4.21 Å
Pr ×2 at 0.6667 0.3333 0.2500; neighbours 12 Ba at 4.13–4.21 Å
Volume 208.5 Å³ per formula unit, formation energy 19 kcal/mol
Same arrangement of atoms: Sc3Tl, Na3Yb, Ac3Tb, Ca3Dy